Relaxed crystal structures (calculated, ±3 kJ/mol per atom)

Ba2HoTaO6
Space group Fm-3m (No. 225), 40 atoms in the conventional cell
Cell: a = 8.415 Å
Ba ×8 at 0.2500 0.2500 0.2500; neighbours 12 O at 2.98 Å
Ho ×4 at 0.5000 0.0000 0.0000; neighbours 6 O at 2.22 Å
Ta ×4 at 0.5000 0.0000 0.5000; neighbours 6 O at 1.99 Å
O ×24 at 0.0000 0.0000 0.2362; neighbours 1 Ta at 1.99 Å, 1 Ho at 2.22 Å, 4 Ba at 2.98 Å
Volume 149.0 Å³ per formula unit, formation energy −3414 kJ/mol
Same arrangement of atoms: Cs2AgNdF6, Rb2HgMnF6, K2TlAuBr6, RbK2NdF6

Ba2HoTaO6
Space group I4/m (No. 87), 20 atoms in the conventional cell
Cell: a = 5.934 Å, c = 8.438 Å
Ba ×4 at 0.0000 0.5000 0.2500; neighbours 12 O at 2.83–3.13 Å
Ho ×2 at 0.0000 0.0000 0.0000; neighbours 6 O at 2.23 Å
Ta ×2 at 0.5000 0.5000 0.0000; neighbours 6 O at 1.99 Å
O ×8 at 0.2615 0.2102 0.5000; neighbours 1 Ta at 1.99 Å, 1 Ho at 2.23 Å, 4 Ba at 2.83–3.13 Å
O ×4 at 0.5000 0.5000 0.2361; neighbours 1 Ta at 1.99 Å, 1 Ho at 2.23 Å, 4 Ba at 2.97 Å
Volume 148.6 Å³ per formula unit, formation energy −3416 kJ/mol
Same arrangement of atoms: Sr2GaSbO6, Sr2CoReO6, Sr2ZrTiO6, Ba2EuNbO6